# Polymorphs of Li3Sb3P4O16 (computed, ±4 kcal/mol)

a) P2_1, 360.1 Å³ per formula unit, relative energy 8.5 kcal/mol; a = 7.986 Å, b = 8.959 Å, c = 10.066 Å, β = 90.3 °
   Li: 4 O at 1.85–2.15 Å
   Sb: 3 to 4 O at 1.99–2.39 Å
   P: 4 O at 1.49–1.60 Å
   O: 1 P at 1.49–1.60 Å, 0 to 1 Sb at 1.99–2.39 Å, 0 to 2 Li at 1.85–2.15 Å

b) P2_1, 328.1 Å³ per formula unit, relative energy 0.0 kcal/mol; a = 7.027 Å, b = 10.824 Å, c = 9.277 Å, β = 111.6 °
   Li: 4 to 5 O at 1.86–2.43 Å
   Sb: 3 to 4 O at 1.98–2.34 Å
   P: 4 O at 1.50–1.59 Å
   O: 1 P at 1.50–1.59 Å, 0 to 2 Li at 1.86–2.43 Å, 0 to 1 Sb at 1.98–2.34 Å

c) P-1, 355.9 Å³ per formula unit, relative energy 22.0 kcal/mol; a = 9.224 Å, b = 9.318 Å, c = 10.283 Å, α = 108.0 °, β = 103.7 °, γ = 112.3 °
   Li: 3 to 4 O at 1.87–2.26 Å
   Sb: 3 to 4 O at 1.98–2.38 Å, 0 to 1 P at 2.86 Å
   P: 4 O at 1.46–1.62 Å, 0 to 1 Sb at 2.86 Å
   O: 1 P at 1.46–1.62 Å, 0 to 1 Sb at 1.98–2.38 Å, 0 to 2 Li at 1.87–2.26 Å

d) P-1, 392.3 Å³ per formula unit, relative energy 400.3 kcal/mol; a = 7.785 Å, b = 10.472 Å, c = 11.179 Å, α = 66.8 °, β = 75.3 °, γ = 71.3 °
   Li: 3 to 5 O at 1.80–2.40 Å
   Sb: 4 O at 1.94–2.29 Å, 0 to 1 P at 2.72 Å
   P: 2 to 3 O at 1.48–1.69 Å, 0 to 1 P at 2.24 Å, 0 to 1 Sb at 2.72 Å
   O: 0 to 1 O at 1.20–1.54 Å, 0 to 2 Li at 1.80–2.40 Å, 0 to 3 Sb at 1.94–2.29 Å, 0 to 1 P at 1.48–1.69 Å

e) P1, 348.5 Å³ per formula unit, relative energy 14.2 kcal/mol; a = 8.610 Å, b = 9.229 Å, c = 13.264 Å, α = 87.2 °, β = 89.7 °, γ = 83.3 °
   Li: 4 to 6 O at 1.87–2.29 Å
   Sb: 3 to 4 O at 1.97–2.43 Å, 1 P at 2.75–2.93 Å
   P: 4 O at 1.48–1.61 Å, 0 to 1 Sb at 2.75–2.93 Å
   O: 1 P at 1.48–1.61 Å, 0 to 1 Sb at 1.97–2.43 Å, 0 to 2 Li at 1.87–2.29 Å

f) P1, 343.5 Å³ per formula unit, relative energy 4.4 kcal/mol; a = 8.954 Å, b = 9.255 Å, c = 12.575 Å, α = 95.9 °, β = 95.5 °, γ = 92.4 °
   Li: 4 to 5 O at 1.81–2.46 Å
   Sb: 3 to 5 O at 1.92–2.42 Å
   P: 4 O at 1.47–1.60 Å
   O: 1 P at 1.47–1.60 Å, 0 to 1 Sb at 1.92–2.42 Å, 0 to 2 Li at 1.81–2.46 Å